## Crystal structure (calculated, ±0.03 eV per atom)

### MgCu4As4S4
Space group Pm (No. 6), 13 atoms in the conventional cell
Cell: a = 5.566 Å, b = 3.630 Å, c = 12.338 Å, β = 100.55 °
Mg ×1 at 0.5247 0.0000 0.5265
Cu ×1 at 0.3471 0.0000 0.7147
Cu ×1 at 0.8655 0.5000 0.8271
Cu ×1 at 0.6489 0.5000 0.2835
Cu ×1 at 0.1458 0.0000 0.1705
As ×1 at 0.6473 0.5000 0.9811
As ×1 at 0.0193 0.0000 0.5533
As ×1 at 0.0281 0.5000 0.4251
As ×1 at 0.3637 0.0000 0.0153
S ×1 at 0.8848 0.5000 0.1491
S ×1 at 0.5784 0.5000 0.6703
S ×1 at 0.1235 0.0000 0.8486
S ×1 at 0.4418 0.0000 0.3238
Volume 245.1 Å³ per formula unit, formation energy -4.16 eV per formula unit